# J4Co4Ge7 in I4/mmm (No. 139): J = Ti, Zr and Hf (computed, from a machine-learned potential, ±1.2 kcal/mol per atom)

- Ti4Co4Ge7: a 12.807 Å, c 5.071 Å, volume per formula unit 207.9 Å³, J–Ge distance 2.58 Å, formation energy from the elements −187 kcal/mol
- Zr4Co4Ge7: a 13.173 Å, c 5.215 Å, volume per formula unit 226.2 Å³, J–Ge distance 2.72 Å, formation energy from the elements −239 kcal/mol
- Hf4Co4Ge7: a 13.098 Å, c 5.186 Å, volume per formula unit 222.4 Å³, J–Ge distance 2.70 Å, formation energy from the elements −220 kcal/mol


# T2Co3Ge5 in C2/c (No. 15): T = Sm, Tb, Dy, Ho and Er

{"compound": "Sm2Co3Ge5", "a (Å)": "11.124", "b (Å)": "11.789", "c (Å)": "5.732", "β (°)": "119.5", "energy of formation (kcal/mol)": "-152"}
{"compound": "Tb2Co3Ge5", "a (Å)": "11.018", "b (Å)": "11.723", "c (Å)": "5.693", "β (°)": "119.2", "energy of formation (kcal/mol)": "-150"}
{"compound": "Dy2Co3Ge5", "a (Å)": "10.991", "b (Å)": "11.708", "c (Å)": "5.679", "β (°)": "119.2", "energy of formation (kcal/mol)": "-149"}
{"compound": "Ho2Co3Ge5", "a (Å)": "10.956", "b (Å)": "11.702", "c (Å)": "5.666", "β (°)": "119.1", "energy of formation (kcal/mol)": "-148"}
{"compound": "Er2Co3Ge5", "a (Å)": "10.925", "b (Å)": "11.691", "c (Å)": "5.652", "β (°)": "119.1", "energy of formation (kcal/mol)": "-146"}